Relaxed crystal structures (calculated, ±1.2 kcal/mol per atom)

### Ti5AuSn3
Space group P6_3/mcm (No. 193), 18 atoms in the conventional cell
Cell: a = 8.244 Å, c = 5.599 Å
Ti ×6 at 0.0000 0.7167 0.2500; neighbours 2 Au at 2.72 Å, 5 Sn at 2.78–2.91 Å, 8 Ti at 3.29–3.65 Å
Ti ×4 at 0.6667 0.3333 0.0000; neighbours 8 Ti at 2.80–3.29 Å, 6 Sn at 2.93 Å
Sn ×6 at 0.0000 0.3800 0.2500; neighbours 9 Ti at 2.78–2.93 Å, 2 Sn at 3.43 Å, 2 Au at 3.43 Å
Au ×2 at 0.0000 0.0000 0.0000; neighbours 6 Ti at 2.72 Å, 2 Au at 2.80 Å, 6 Sn at 3.43 Å
Volume 164.8 Å³ per formula unit, formation energy -94 kcal/mol

### HoAu4
Space group I4/m (No. 87), 10 atoms in the conventional cell
Cell: a = 6.616 Å, c = 4.174 Å
Ho ×2 at 0.0000 0.0000 0.0000; neighbours 12 Au at 2.96 Å, 2 Ho at 4.17 Å
Au ×8 at 0.4029 0.1980 0.0000; neighbours 9 Au at 2.92–2.99 Å, 3 Ho at 2.96 Å
Volume 91.4 Å³ per formula unit, formation energy -66 kcal/mol
Same arrangement of atoms: ScAg4, ErAu4, LuAg4, YbAu4

### SrEuDyFeO6
Space group F-43m (No. 216), 40 atoms in the conventional cell
Cell: a = 7.987 Å
Sr ×4 at 0.5000 0.5000 0.5000; neighbours 12 O at 2.83 Å
Eu ×4 at 0.0000 0.0000 0.0000; neighbours 12 O at 2.83 Å
Dy ×4 at 0.2500 0.7500 0.2500; neighbours 6 O at 2.15 Å
Fe ×4 at 0.2500 0.7500 0.7500; neighbours 6 O at 1.85 Å
O ×24 at 0.2500 0.9814 0.7500; neighbours 1 Fe at 1.85 Å, 1 Dy at 2.15 Å, 2 Sr at 2.83 Å, 2 Eu at 2.83 Å
Volume 127.4 Å³ per formula unit, formation energy -629 kcal/mol
Same arrangement of atoms: NaBaPrBiO6, BaNdEuSbO6, NaCaHfWO6, KInHfWO6